Relaxed crystal structure (calculated, from a machine-learned potential, ±5 kJ/mol per atom)

NdMnSi2
Space group Cmcm (No. 63), 16 atoms in the conventional cell
Cell: a = 4.050 Å, b = 17.487 Å, c = 3.980 Å
Nd ×4; neighbours 10 Si at 3.06–3.12 Å, 4 Mn at 3.29–3.31 Å, 6 Nd at 3.98–4.05 Å
Mn ×4; neighbours 4 Si at 2.39–2.41 Å, 4 Mn at 2.84 Å, 4 Nd at 3.29–3.31 Å
Si ×4; neighbours 4 Mn at 2.39–2.41 Å, 1 Si at 2.43 Å, 4 Nd at 3.12 Å
Si ×4; neighbours 3 Si at 2.35–2.43 Å, 6 Nd at 3.06–3.12 Å
Volume 70.5 Å³ per formula unit, formation energy -261 kJ/mol

---

Relaxed crystal structures (±0.05 eV/atom)

### Na3CoO3
Space group P-1 (No. 2), 14 atoms in the conventional cell
Cell: a = 5.702 Å, b = 5.869 Å, c = 6.310 Å, α = 64.47 °, β = 89.34 °, γ = 85.46 °
Na ×2 at 0.0620 0.7674 0.4457
Na ×2 at 0.8573 0.2300 0.0206
Na ×2 at 0.5628 0.7434 0.2555
Co ×2 at 0.6401 0.8100 0.6890
O ×2 at 0.7425 0.5294 0.6560
O ×2 at 0.7540 0.9046 0.9004
O ×2 at 0.6937 0.0786 0.3735
Volume 94.9 Å³ per formula unit, formation energy -1.524 eV/atom

---

### FeZrF6
Space group Fm-3m (No. 225), 32 atoms in the conventional cell
Cell: a = 8.108 Å
Zr ×4 at 0.5000 0.5000 0.5000
Fe ×4 at 0.5000 0.0000 0.5000
F ×24 at 0.5000 0.5000 0.7469
Volume 133.3 Å³ per formula unit, formation energy -3.391 eV/atom

---

### BaMgCo2NdO6
Space group Pm (No. 6), 11 atoms in the conventional cell
Cell: a = 5.860 Å, b = 3.354 Å, c = 8.173 Å, β = 105.17 °
Ba ×1 at 0.9838 0.0000 0.4479
Nd ×1 at 0.9998 0.0000 0.0365
Mg ×1 at 0.5215 0.0000 0.5566
Co ×1 at 0.4969 0.5000 0.2384
Co ×1 at 0.4571 0.5000 0.8400
O ×1 at 0.2572 0.5000 0.9830
O ×1 at 0.6928 0.5000 0.5000
O ×1 at 0.3344 0.0000 0.2884
O ×1 at 0.8201 0.5000 0.1597
O ×1 at 0.6315 0.0000 0.8322
O ×1 at 0.3049 0.5000 0.6173
Volume 155.0 Å³ per formula unit, formation energy -2.272 eV/atom

---

### NaGdS2
Space group R-3m (No. 166), 12 atoms in the conventional cell
Cell: a = 3.992 Å, c = 19.754 Å
Na ×3 at 0.3333 0.6667 0.1667
Gd ×3 at 0.6667 0.3333 0.3333
S ×6 at 0.0000 0.0000 0.2562
Volume 90.9 Å³ per formula unit, formation energy -2.104 eV/atom

---

### SnCl2
Space group Pnma (No. 62), 12 atoms in the conventional cell
Cell: a = 7.752 Å, b = 4.332 Å, c = 9.180 Å
Sn ×4 at 0.2689 0.2500 0.9282
Cl ×4 at 0.0228 0.7500 0.6531
Cl ×4 at 0.1429 0.7500 0.0771
Volume 77.1 Å³ per formula unit, formation energy -1.154 eV/atom

---

### YSn
Space group P4/mmm (No. 123), 2 atoms in the conventional cell
Cell: a = 3.437 Å, c = 4.334 Å
Y ×1 at 0.0000 0.0000 0.5000
Sn ×1 at 0.5000 0.5000 0.0000
Volume 51.2 Å³ per formula unit, formation energy -0.740 eV/atom

---

### WAsO5
Space group P2_1 (No. 4), 28 atoms in the conventional cell
Cell: a = 6.029 Å, b = 7.575 Å, c = 8.772 Å, β = 91.75 °
As ×2 at 0.9921 0.4280 0.8446
As ×2 at 0.3548 0.0562 0.4078
W ×2 at 0.7546 0.0042 0.8226
W ×2 at 0.7216 0.5092 0.1669
O ×2 at 0.4969 0.1694 0.8703
O ×2 at 0.0028 0.3601 0.1651
O ×2 at 0.0017 0.1974 0.8572
O ×2 at 0.4936 0.3438 0.1719
O ×2 at 0.9525 0.4877 0.6636
O ×2 at 0.4824 0.8703 0.3995
O ×2 at 0.2231 0.5005 0.9314
O ×2 at 0.2361 0.0345 0.6364
O ×2 at 0.7640 0.4867 0.9399
O ×2 at 0.7470 0.0489 0.6333
Volume 100.1 Å³ per formula unit, formation energy -1.617 eV/atom

---

### CaAl4SiO12
Space group C2 (No. 5), 36 atoms in the conventional cell
Cell: a = 6.802 Å, b = 6.638 Å, c = 8.742 Å, β = 91.55 °
Ca ×2 at 0.0000 0.5355 0.5000
Al ×4 at 0.2342 0.2513 0.8132
Al ×4 at 0.7513 0.7452 0.2269
Si ×2 at 0.0000 0.9746 0.0000
O ×4 at 0.8147 0.5111 0.7477
O ×4 at 0.1415 0.4878 0.7485
O ×4 at 0.9888 0.1351 0.8552
O ×4 at 0.9800 0.8095 0.7268
O ×4 at 0.3103 0.3250 0.0079
O ×4 at 0.1980 0.2358 0.4379
Volume 197.3 Å³ per formula unit, formation energy -2.320 eV/atom